# Crystal structures (calculated, ±3 kJ/mol per atom)

### Na4Ga3NbSi3S3O24
Space group P1 (No. 1), 114 atoms in the conventional cell
Cell: a = 8.648 Å, b = 8.759 Å, c = 22.765 Å, α = 95.19 °, β = 90.98 °, γ = 119.23 °
Na: neighbours 4 to 7 O at 2.18–3.04 Å
Nb: neighbours 6 O at 1.83–2.20 Å
Ga: neighbours 4 to 5 O at 1.78–2.28 Å
Si: neighbours 4 O at 1.56–1.67 Å
S: neighbours 4 O at 1.43–1.53 Å
O: neighbours 0 to 1 Si at 1.56–1.67 Å, 0 to 1 Ga at 1.78–2.28 Å, 0 to 3 Na at 2.18–3.04 Å, 0 to 1 S at 1.43–1.53 Å, 0 to 1 Nb at 1.83–2.20 Å
Volume 498.3 Å³ per formula unit, formation energy -8413 kJ/mol

### Na6Ga3NbSi4S2O24
Space group P1 (No. 1), 120 atoms in the conventional cell
Cell: a = 8.680 Å, b = 8.780 Å, c = 21.741 Å, α = 88.64 °, β = 89.59 °, γ = 61.03 °
Na: neighbours 5 to 8 O at 2.21–2.99 Å
Nb: neighbours 6 O at 1.85–2.20 Å
Ga: neighbours 4 to 6 O at 1.78–2.19 Å
Si: neighbours 4 O at 1.58–1.68 Å
S: neighbours 4 O at 1.43–1.52 Å
O: neighbours 0 to 1 Si at 1.58–1.68 Å, 0 to 1 Ga at 1.78–2.19 Å, 0 to 3 Na at 2.21–2.99 Å, 0 to 1 S at 1.43–1.52 Å, 0 to 1 Nb at 1.85–2.20 Å
Volume 483.0 Å³ per formula unit, formation energy -9383 kJ/mol

### Na6Ga6Nb2Si5S7O48
Space group P1 (No. 1), 222 atoms in the conventional cell
Cell: a = 8.748 Å, b = 14.638 Å, c = 21.909 Å, α = 90.35 °, β = 90.83 °, γ = 90.26 °
Na: neighbours 5 to 8 O at 2.20–3.02 Å
Nb: neighbours 6 O at 1.79–2.23 Å
Ga: neighbours 4 to 6 O at 1.76–2.35 Å
Si: neighbours 4 O at 1.56–1.71 Å
S: neighbours 4 O at 1.42–1.54 Å
O: neighbours 0 to 1 Si at 1.56–1.71 Å, 0 to 1 Ga at 1.76–2.35 Å, 0 to 3 Na at 2.20–3.02 Å, 0 to 1 S at 1.42–1.54 Å, 0 to 1 Nb at 1.79–2.23 Å
Volume 935.0 Å³ per formula unit, formation energy -15747 kJ/mol

### Na10GaNb7Si12O48
Space group P1 (No. 1), 234 atoms in the conventional cell
Cell: a = 8.884 Å, b = 15.380 Å, c = 21.887 Å, α = 89.98 °, β = 89.98 °, γ = 89.98 °
Na: neighbours 6 to 8 O at 2.28–3.04 Å
Nb: neighbours 6 O at 1.86–2.07 Å
Ga: neighbours 6 O at 1.92–2.06 Å
Si: neighbours 4 O at 1.59–1.66 Å
O: neighbours 1 Si at 1.59–1.66 Å, 0 to 1 Nb at 1.86–2.07 Å, 0 to 3 Na at 2.28–3.04 Å, 0 to 1 Ga at 1.92–2.06 Å
Volume 996.8 Å³ per formula unit, formation energy -21490 kJ/mol

### NaNdGa4S8
Space group Fddd (No. 70), 224 atoms in the conventional cell, origin choice 2
Cell: a = 12.106 Å, b = 19.969 Å, c = 20.066 Å
Na ×16 at 0.6250 0.8785 0.1250; neighbours 8 S at 2.98–3.13 Å
Nd ×8 at 0.8750 0.3750 0.8750; neighbours 8 S at 2.94–2.97 Å
Nd ×8 at 0.8750 0.8750 0.8750; neighbours 8 S at 2.95 Å
Ga ×32 at 0.0856 0.4999 0.9449; neighbours 4 S at 2.25–2.30 Å
Ga ×32 at 0.3749 0.5027 0.7393; neighbours 4 S at 2.24–2.30 Å
S ×32 at 0.0034 0.1639 0.7475; neighbours 2 Ga at 2.29–2.30 Å, 1 Nd at 2.97 Å, 1 Na at 3.08 Å
S ×32 at 0.7551 0.8356 0.9971; neighbours 2 Ga at 2.29 Å, 1 Nd at 2.95 Å, 1 Na at 3.13 Å
S ×32 at 0.9847 0.0007 0.8328; neighbours 2 Ga at 2.25–2.30 Å, 1 Nd at 2.96 Å, 1 Na at 3.00 Å
S ×32 at 0.0001 0.0030 0.6570; neighbours 2 Ga at 2.24–2.30 Å, 1 Nd at 2.94 Å, 1 Na at 2.98 Å
Volume 303.2 Å³ per formula unit, formation energy -1704 kJ/mol

### Na2Ga11O17
Space group P2_1/m (No. 11), 60 atoms in the conventional cell
Cell: a = 5.855 Å, b = 22.816 Å, c = 5.865 Å, β = 119.82 °
Na ×2 at 0.7753 0.2500 0.8697; neighbours 7 O at 2.41–2.98 Å
Na ×2 at 0.1200 0.2500 0.5056; neighbours 3 O at 2.37–2.40 Å
Ga ×4 at 0.8339 0.1084 0.6669; neighbours 6 O at 1.89–2.08 Å
Ga ×4 at 0.6665 0.9747 0.8334; neighbours 4 O at 1.89–1.91 Å
Ga ×4 at 0.6653 0.8248 0.8299; neighbours 4 O at 1.80–1.86 Å
Ga ×2 at 0.0000 0.0000 0.5000; neighbours 6 O at 1.98–2.00 Å
Ga ×4 at 0.3379 0.3912 0.6705; neighbours 6 O at 1.92–2.10 Å
Ga ×4 at 0.8332 0.3911 0.1664; neighbours 6 O at 1.90–2.10 Å
O ×4 at 0.8424 0.5522 0.6544; neighbours 4 Ga at 1.90–2.10 Å
O ×4 at 0.5113 0.3484 0.5174; neighbours 3 Ga at 1.85–1.92 Å, 1 Na at 2.92 Å
O ×2 at 0.7573 0.7500 0.8232; neighbours 2 Ga at 1.80 Å, 2 Na at 2.37–2.41 Å
O ×4 at 0.9961 0.8513 0.4987; neighbours 3 Ga at 1.93 Å, 1 Na at 2.40 Å
O ×4 at 0.3119 0.9467 0.6562; neighbours 4 Ga at 1.91–2.07 Å
O ×4 at 0.6642 0.4426 0.8343; neighbours 4 Ga at 1.89–2.07 Å
O ×4 at 0.9899 0.3519 0.9932; neighbours 3 Ga at 1.86–1.90 Å, 1 Na at 2.57 Å
O ×4 at 0.1581 0.4475 0.8120; neighbours 4 Ga at 1.91–2.08 Å
O ×4 at 0.5096 0.3461 0.9947; neighbours 3 Ga at 1.84–1.94 Å, 1 Na at 2.98 Å
Volume 339.8 Å³ per formula unit, formation energy -6311 kJ/mol

### NaGaO2
Space group Pbca (No. 61), 64 atoms in the conventional cell
Cell: a = 5.295 Å, b = 10.588 Å, c = 14.701 Å
Na ×8 at 0.7797 0.4834 0.9373; neighbours 4 O at 2.27–2.36 Å
Na ×8 at 0.6856 0.7260 0.3100; neighbours 4 O at 2.30–2.39 Å
Ga ×8 at 0.6940 0.7219 0.0621; neighbours 4 O at 1.84–1.85 Å
Ga ×8 at 0.3044 0.5251 0.8129; neighbours 4 O at 1.84 Å
O ×8 at 0.7771 0.8039 0.1681; neighbours 2 Ga at 1.84 Å, 2 Na at 2.30–2.34 Å
O ×8 at 0.6355 0.0202 0.2912; neighbours 2 Ga at 1.84 Å, 2 Na at 2.28–2.39 Å
O ×8 at 0.2915 0.9438 0.9178; neighbours 2 Ga at 1.84–1.85 Å, 2 Na at 2.27–2.33 Å
O ×8 at 0.8491 0.7287 0.4560; neighbours 2 Ga at 1.84 Å, 2 Na at 2.31–2.36 Å
Volume 51.5 Å³ per formula unit, formation energy -848 kJ/mol

### Na8Ga2O7
Space group P2_1/c (No. 14), 68 atoms in the conventional cell
Cell: a = 8.598 Å, b = 10.909 Å, c = 9.967 Å, β = 107.71 °
Na ×4 at 0.4994 0.7319 0.3723; neighbours 4 O at 2.24–2.41 Å
Na ×4 at 0.6593 0.9961 0.9819; neighbours 4 O at 2.24–2.43 Å
Na ×4 at 0.1183 0.5260 0.9230; neighbours 5 O at 2.23–3.03 Å
Na ×4 at 0.8938 0.7603 0.9677; neighbours 6 O at 2.41–2.58 Å
Na ×4 at 0.7437 0.5544 0.7901; neighbours 4 O at 2.25–2.42 Å
Na ×4 at 0.9137 0.0381 0.8567; neighbours 5 O at 2.27–2.68 Å
Na ×4 at 0.4310 0.5291 0.8568; neighbours 4 O at 2.19–2.49 Å
Na ×4 at 0.7137 0.2498 0.9292; neighbours 5 O at 2.31–2.69 Å
Ga ×4 at 0.6920 0.7154 0.1538; neighbours 4 O at 1.84–1.90 Å
Ga ×4 at 0.0929 0.7025 0.2741; neighbours 4 O at 1.84–1.91 Å
O ×4 at 0.3238 0.3819 0.6998; neighbours 1 Ga at 1.84 Å, 5 Na at 2.24–2.59 Å
O ×4 at 0.8973 0.1111 0.3781; neighbours 1 Ga at 1.84 Å, 5 Na at 2.23–2.56 Å
O ×4 at 0.3273 0.1162 0.5026; neighbours 1 Ga at 1.86 Å, 6 Na at 2.32–2.55 Å
O ×4 at 0.1057 0.6104 0.4323; neighbours 1 Ga at 1.84 Å, 5 Na at 2.27–2.41 Å
O ×4 at 0.1035 0.2035 0.7825; neighbours 2 Ga at 1.90 Å, 5 Na at 2.34–3.03 Å
O ×4 at 0.4553 0.1528 0.8930; neighbours 1 Ga at 1.88 Å, 5 Na at 2.35–2.43 Å
O ×4 at 0.2489 0.6759 0.8165; neighbours 1 Ga at 1.84 Å, 6 Na at 2.19–2.69 Å
Volume 222.6 Å³ per formula unit, formation energy -3059 kJ/mol